# Relaxed crystal structure (calculated, machine-learned potential, ±0.03 eV per atom)

### MgZn2V4O12
Space group P1 (No. 1), 19 atoms in the conventional cell
Cell: a = 5.087 Å, b = 5.178 Å, c = 7.262 Å, α = 89.99 °, β = 89.29 °, γ = 89.73 °
Mg ×1 at 0.0074 0.9250 0.2763; neighbours 7 O at 2.04–2.57 Å
V ×1 at 0.5278 0.0355 0.0108; neighbours 6 O at 1.66–2.22 Å
V ×1 at 0.0105 0.5248 0.9929; neighbours 6 O at 1.71–2.18 Å
V ×1 at 0.0205 0.4773 0.5030; neighbours 6 O at 1.77–1.99 Å
V ×1 at 0.5061 0.9858 0.5212; neighbours 6 O at 1.74–2.10 Å
Zn ×1 at 0.5157 0.4757 0.2719; neighbours 4 O at 1.96–2.31 Å
Zn ×1 at 0.0010 0.0187 0.7459; neighbours 4 O at 1.97–2.04 Å
O ×1 at 0.8416 0.1937 0.4537; neighbours 2 V at 1.77–2.08 Å, 1 Mg at 2.07 Å
O ×1 at 0.3480 0.2849 0.5362; neighbours 2 V at 1.74–1.96 Å, 1 Zn at 2.31 Å
O ×1 at 0.7151 0.6591 0.0618; neighbours 2 V at 1.72–2.20 Å, 1 Zn at 2.06 Å, 1 Mg at 2.57 Å
O ×1 at 0.1779 0.8017 0.9432; neighbours 2 V at 1.71–2.22 Å, 1 Zn at 2.04 Å
O ×1 at 0.1845 0.7988 0.5565; neighbours 2 V at 1.91 Å, 1 Zn at 2.00 Å, 1 Mg at 2.33 Å
O ×1 at 0.7189 0.7015 0.4357; neighbours 2 V at 1.92–1.99 Å, 1 Zn at 1.97 Å, 1 Mg at 2.19 Å
O ×1 at 0.3537 0.2963 0.9601; neighbours 2 V at 1.66–2.12 Å
O ×1 at 0.8318 0.1597 0.0766; neighbours 2 V at 1.75–2.18 Å, 1 Mg at 2.10 Å
O ×1 at 0.1373 0.5290 0.2451; neighbours 2 V at 1.95–1.98 Å, 1 Zn at 1.96 Å, 1 Mg at 2.16 Å
O ×1 at 0.6221 0.9485 0.7649; neighbours 2 V at 1.88 Å, 1 Zn at 1.97 Å
O ×1 at 0.3976 0.9999 0.2427; neighbours 2 V at 1.81–2.10 Å, 1 Mg at 2.04 Å
O ×1 at 0.9520 0.4090 0.7681; neighbours 2 V at 1.77–1.98 Å, 1 Zn at 2.04 Å
Volume 191.3 Å³ per formula unit, formation energy -43.24 eV per formula unit